Mixtures of solids and their lowest-energy products at 0 K (computed, from a machine-learned potential)

PbO + Ni = Pb + NiO   -5 ± 1.4 kcal/mol
PBr5 + CuBr2: no products of lower energy found
3 TiCl4 + 4 Gd = 3 Ti + 4 GdCl3   -377 ± 9 kcal/mol
OsO2 + PuO2: no products of lower energy found
GaBr3 + WBr4: no products of lower energy found
EuO + Tm2O3 = EuTm2O4   -2 ± 3 kcal/mol

---

Solid-state reactions, energies at 0 K

PbO + SO2 -> PbSO3   -27 ± 3 kcal/mol
3 Cs2O + Y2O3 -> 2 Cs3YO3   -4 ± 5 kcal/mol
2 CsCl + AgCl -> Cs2AgCl3   -2 ± 1 kcal/mol

---

Mixtures of solids and their lowest-energy products at 0 K

3 PbO + 2 Y ⟶ 3 Pb + Y2O3   -13.18 ± 0.16 eV
2 PuF4 + Fe ⟶ FeF2 + 2 PuF3   -2.30 ± 0.2 eV
LuCl3 + Ac ⟶ Lu + AcCl3   -1.61 ± 0.1 eV
NdN + GaN: no products of lower energy found
MnCl2 + W: no products of lower energy found
6 HCl + 2 Ga ⟶ 3 H2 + 2 GaCl3   -3.38 ± 0.7 eV